# Mixtures of solids and their lowest-energy products at 0 K (computed)

Gd2Se3 + Cd: no products of lower energy found

Sb2S3 + RuS2: no products of lower energy found

3 GeTe + 2 Er -> 3 Ge + Er2Te3
Formation energies (kcal/mol): GeTe -3; Er 0; Ge 0; Er2Te3 -190.
ΔE = 3×(0) + 1×(-190) − 3×(-3) − 2×(0) = -181 ± 7 kcal/mol

InBr3 + HoBr3: no products of lower energy found

# Relaxed crystal structures (±0.03 eV per atom)

Gd3Se4
Space group I-43d (No. 220), 28 atoms in the conventional cell
Cell: a = 8.655 Å
Gd ×12 at 0.3750 0.5000 0.7500; neighbours 8 Se at 2.90–3.09 Å
Se ×16 at 0.1768 0.8232 0.3232; neighbours 6 Gd at 2.90–3.09 Å
Volume 162.1 Å³ per formula unit, formation energy -14.96 eV per formula unit
Same arrangement of atoms: U3Se4, Nd3Se4, Ce3S4, Dy3S4

Gd2Se3
Space group Pnma (No. 62), 20 atoms in the conventional cell
Cell: a = 11.134 Å, b = 4.034 Å, c = 10.889 Å
Gd ×4 at 0.4874 0.2500 0.1875; neighbours 7 Se at 2.88–2.94 Å
Gd ×4 at 0.6944 0.7500 0.4973; neighbours 8 Se at 2.96–3.42 Å
Se ×4 at 0.5453 0.2500 0.6250; neighbours 5 Gd at 2.89–2.98 Å
Se ×4 at 0.6195 0.7500 0.0558; neighbours 5 Gd at 2.88–2.96 Å
Se ×4 at 0.7269 0.2500 0.3007; neighbours 5 Gd at 2.90–3.42 Å
Volume 122.3 Å³ per formula unit, formation energy -10.82 eV per formula unit